Relaxed crystal structures (calculated, machine-learned potential, ±0.05 eV per atom)

Na3MgC2ClO6
Space group Fd-3 (No. 203), 208 atoms in the conventional cell
Cell: a = 13.943 Å
Na ×48; neighbours 4 O at 2.37–2.42 Å, 2 Cl at 2.84 Å
Mg ×16; neighbours 6 O at 2.06 Å
C ×32; neighbours 3 O at 1.28 Å
Cl ×16; neighbours 6 Na at 2.84 Å
O ×96; neighbours 1 C at 1.28 Å, 1 Mg at 2.06 Å, 2 Na at 2.37–2.42 Å
Volume 169.4 Å³ per formula unit, formation energy -27.88 eV per formula unit

LuNiAl2
Space group Cmcm (No. 63), 16 atoms in the conventional cell
Cell: a = 4.021 Å, b = 9.842 Å, c = 6.805 Å
Lu ×4; neighbours 5 Ni at 2.74–3.71 Å, 10 Al at 3.01–3.22 Å, 4 Lu at 3.63–4.02 Å
Al ×8; neighbours 3 Ni at 2.45–2.49 Å, 3 Al at 2.67–2.89 Å, 5 Lu at 3.01–3.22 Å
Ni ×4; neighbours 6 Al at 2.45–2.49 Å, 5 Lu at 2.74–3.71 Å
Volume 67.3 Å³ per formula unit, formation energy -2.66 eV per formula unit

Ba2CuSi2O7
Space group C2/c (No. 15), 48 atoms in the conventional cell
Cell: a = 8.565 Å, b = 10.405 Å, c = 8.470 Å, β = 109.81 °
Ba ×8; neighbours 8 O at 2.62–3.00 Å
Cu ×4; neighbours 4 O at 1.93 Å
Si ×8; neighbours 4 O at 1.60–1.67 Å
O ×8; neighbours 1 Si at 1.62 Å, 1 Cu at 1.94 Å, 2 Ba at 2.85 Å
O ×8; neighbours 1 Si at 1.60 Å, 3 Ba at 2.62–2.81 Å
O ×4; neighbours 2 Si at 1.67 Å, 2 Ba at 3.00 Å
O ×8; neighbours 1 Si at 1.62 Å, 1 Cu at 1.93 Å, 2 Ba at 2.77–2.93 Å
Volume 177.5 Å³ per formula unit, formation energy -35.24 eV per formula unit

MnTa2O6
Space group Pbcn (No. 60), 36 atoms in the conventional cell
Cell: a = 14.398 Å, b = 5.757 Å, c = 5.080 Å
Ta ×8; neighbours 6 O at 1.81–2.28 Å
Mn ×4; neighbours 6 O at 2.15–2.19 Å
O ×8; neighbours 2 Ta at 1.93–2.04 Å, 1 Mn at 2.16 Å
O ×8; neighbours 1 Ta at 1.81 Å, 2 Mn at 2.15–2.19 Å
O ×8; neighbours 3 Ta at 1.97–2.28 Å
Volume 105.3 Å³ per formula unit, formation energy -26.30 eV per formula unit

CdNF3
Space group Pna2_1 (No. 33), 20 atoms in the conventional cell
Cell: a = 6.844 Å, b = 9.219 Å, c = 6.193 Å
Cd ×4; neighbours 4 F at 2.10 Å
N ×4; neighbours 1 F at 1.32 Å
F ×4; neighbours 2 Cd at 2.10 Å
F ×4; neighbours 1 N at 1.32 Å
F ×4; neighbours 2 Cd at 2.10 Å
Volume 97.7 Å³ per formula unit, formation energy -4.10 eV per formula unit

MgErPd
Space group P-62m (No. 189), 9 atoms in the conventional cell
Cell: a = 7.338 Å, c = 4.011 Å
Er ×3; neighbours 5 Pd at 2.99–3.02 Å, 6 Mg at 3.21–3.31 Å, 6 Er at 3.84–4.01 Å
Mg ×3; neighbours 4 Pd at 2.70–2.82 Å, 2 Mg at 3.12 Å, 6 Er at 3.21–3.31 Å
Pd ×2; neighbours 3 Mg at 2.82 Å, 6 Er at 2.99 Å
Pd ×1; neighbours 6 Mg at 2.70 Å, 3 Er at 3.02 Å
Volume 62.3 Å³ per formula unit, formation energy -2.10 eV per formula unit
Same arrangement of atoms: UPdIn, PrPdCd, CeAuCd, LaAuCd

KNdFeZrO6
Space group F-43m (No. 216), 40 atoms in the conventional cell
Cell: a = 7.805 Å
K ×4; neighbours 12 O at 2.76 Å
Nd ×4; neighbours 12 O at 2.76 Å
Zr ×4; neighbours 6 O at 2.04 Å
Fe ×4; neighbours 6 O at 1.86 Å
O ×24; neighbours 1 Fe at 1.86 Å, 1 Zr at 2.04 Å, 2 Nd at 2.76 Å, 2 K at 2.76 Å
Volume 118.9 Å³ per formula unit, formation energy -26.73 eV per formula unit
Same arrangement of atoms: BaEuDyWO6, NaHfSnNbO6, BaSrLaBiO6, NaCeHfNbO6

Li8ScFe7Si16O48
Space group P1 (No. 1), 80 atoms in the conventional cell
Cell: a = 7.239 Å, b = 9.352 Å, c = 12.962 Å, α = 102.40 °, β = 95.51 °, γ = 102.00 °
Li: neighbours 4 O at 2.00–2.14 Å
Sc: neighbours 6 O at 1.99–2.18 Å
Fe: neighbours 6 O at 1.90–2.14 Å
Si: neighbours 4 O at 1.59–1.64 Å
O: neighbours 1 to 2 Si at 1.59–1.64 Å, 0 to 1 Li at 2.00–2.14 Å, 0 to 2 Fe at 1.90–2.14 Å, 0 to 1 Sc at 1.99–2.18 Å
Volume 829.2 Å³ per formula unit, formation energy -223.93 eV per formula unit